## Crystal structures (computed, machine-learned potential, ±0.05 eV/atom)

### Mg6TiC
Space group Cm (No. 8), 16 atoms in the conventional cell
Cell: a = 10.866 Å, b = 3.415 Å, c = 8.379 Å, β = 92.41 °
Mg ×2 at 0.3528 0.0000 0.9592; neighbours 1 C at 2.20 Å, 12 Mg at 3.06–3.49 Å
Mg ×2 at 0.6399 0.0000 0.8222; neighbours 12 Mg at 3.04–3.49 Å, 1 Ti at 3.64 Å
Mg ×2 at 0.3177 0.5000 0.2684; neighbours 2 C at 2.25 Å, 9 Mg at 2.98–3.41 Å, 3 Ti at 3.02–3.44 Å
Mg ×2 at 0.5660 0.5000 0.1315; neighbours 2 C at 2.28 Å, 2 Ti at 2.92 Å, 10 Mg at 2.98–3.49 Å
Mg ×2 at 0.4349 0.5000 0.6716; neighbours 2 Ti at 2.99 Å, 10 Mg at 3.03–3.49 Å
Mg ×2 at 0.2245 0.0000 0.5386; neighbours 3 Ti at 2.94–3.48 Å, 9 Mg at 3.03–3.41 Å
Ti ×2 at 0.5244 0.0000 0.4074; neighbours 1 C at 1.92 Å, 11 Mg at 2.92–3.64 Å, 2 Ti at 3.41 Å
C ×2 at 0.4398 0.0000 0.2011; neighbours 1 Ti at 1.92 Å, 5 Mg at 2.20–2.28 Å
Volume 155.3 Å³ per formula unit, formation energy 0.071 eV/atom

### SrMn2P2O8
Space group P-1 (No. 2), 52 atoms in the conventional cell
Cell: a = 8.812 Å, b = 9.019 Å, c = 9.111 Å, α = 68.96 °, β = 89.42 °, γ = 89.87 °
Sr ×2 at 0.7409 0.8189 0.1956; neighbours 9 O at 2.53–2.94 Å
Sr ×2 at 0.7602 0.3950 0.6141; neighbours 9 O at 2.37–3.16 Å
Mn ×2 at 0.9276 0.2475 0.0078; neighbours 6 O at 2.10–2.51 Å
Mn ×2 at 0.7625 0.1238 0.3801; neighbours 5 O at 2.09–2.20 Å
Mn ×2 at 0.3930 0.0169 0.2580; neighbours 5 O at 2.12–2.15 Å
Mn ×2 at 0.2845 0.3856 0.1005; neighbours 5 O at 2.07–2.28 Å
P ×2 at 0.9287 0.4666 0.2193; neighbours 4 O at 1.50–1.56 Å
P ×2 at 0.9380 0.0515 0.7454; neighbours 4 O at 1.52–1.55 Å
P ×2 at 0.5748 0.7731 0.5299; neighbours 4 O at 1.52–1.57 Å
P ×2 at 0.5804 0.2330 0.9538; neighbours 4 O at 1.52–1.55 Å
O ×2 at 0.9122 0.4651 0.3833; neighbours 1 P at 1.50 Å, 2 Sr at 2.37–3.16 Å
O ×2 at 0.0957 0.5058 0.1615; neighbours 1 P at 1.56 Å, 2 Mn at 2.16–2.22 Å, 1 Sr at 2.82 Å
O ×2 at 0.8824 0.3073 0.2067; neighbours 1 P at 1.54 Å, 2 Mn at 2.10 Å
O ×2 at 0.1666 0.3980 0.8976; neighbours 1 P at 1.55 Å, 2 Mn at 2.10–2.51 Å, 1 Sr at 2.53 Å
O ×2 at 0.9085 0.9697 0.3219; neighbours 1 P at 1.52 Å, 1 Mn at 2.09 Å, 1 Sr at 2.55 Å
O ×2 at 0.8882 0.9039 0.8847; neighbours 1 P at 1.53 Å, 1 Mn at 2.13 Å, 1 Sr at 2.94 Å
O ×2 at 0.9531 0.1948 0.7990; neighbours 1 P at 1.54 Å, 1 Mn at 2.13 Å, 2 Sr at 2.62–2.70 Å
O ×2 at 0.8117 0.0923 0.6208; neighbours 1 P at 1.55 Å, 2 Mn at 2.15 Å, 1 Sr at 2.75 Å
O ×2 at 0.6533 0.6543 0.4720; neighbours 1 P at 1.52 Å, 2 Sr at 2.42–2.53 Å
O ×2 at 0.5941 0.2642 0.4384; neighbours 1 P at 1.53 Å, 1 Mn at 2.13 Å, 1 Sr at 2.74 Å
O ×2 at 0.3473 0.2183 0.3223; neighbours 1 P at 1.54 Å, 2 Mn at 2.12–2.14 Å
O ×2 at 0.5921 0.9413 0.3965; neighbours 1 P at 1.57 Å, 2 Mn at 2.13–2.20 Å, 1 Sr at 2.77 Å
O ×2 at 0.6144 0.4102 0.8913; neighbours 1 P at 1.52 Å, 1 Mn at 2.07 Å, 1 Sr at 2.87 Å
O ×2 at 0.4237 0.2029 0.0382; neighbours 1 P at 1.55 Å, 2 Mn at 2.12–2.28 Å, 1 Sr at 2.65 Å
O ×2 at 0.7035 0.1345 0.0645; neighbours 1 P at 1.54 Å, 1 Mn at 2.19 Å, 1 Sr at 2.68 Å
O ×2 at 0.4341 0.8192 0.1895; neighbours 1 P at 1.54 Å, 1 Mn at 2.12 Å, 2 Sr at 2.70 Å
Volume 168.9 Å³ per formula unit, formation energy -2.768 eV/atom